Crystal structures (computed, ±1.2 kcal/mol per atom)

### Li9Mn7O16
Space group P-1 (No. 2), 32 atoms in the conventional cell
Cell: a = 2.945 Å, b = 7.687 Å, c = 12.423 Å, α = 88.80 °, β = 89.42 °, γ = 84.20 °
Li ×2; neighbours 6 O at 2.01–2.36 Å
Li ×2; neighbours 6 O at 2.09–2.16 Å
Li ×2; neighbours 6 O at 2.01–2.17 Å
Li ×2; neighbours 5 O at 1.95–2.10 Å
Li ×1; neighbours 6 O at 2.00–2.17 Å
Mn ×2; neighbours 6 O at 1.79–2.00 Å
Mn ×2; neighbours 6 O at 1.91–2.23 Å, 2 Mn at 2.80 Å
Mn ×2; neighbours 6 O at 1.89–2.28 Å, 1 Mn at 2.80 Å
Mn ×1; neighbours 6 O at 1.92–2.22 Å, 2 Mn at 2.82 Å
O ×2; neighbours 2 Mn at 1.92 Å, 4 Li at 2.00–2.36 Å
O ×2; neighbours 3 Mn at 1.92–2.23 Å, 3 Li at 2.09–2.16 Å
O ×2; neighbours 3 Mn at 1.91–2.22 Å, 3 Li at 2.08–2.23 Å
O ×2; neighbours 1 Mn at 1.79 Å, 5 Li at 1.95–2.17 Å
O ×2; neighbours 3 Mn at 1.89–2.18 Å, 3 Li at 2.09–2.11 Å
O ×2; neighbours 3 Mn at 1.92–2.22 Å, 3 Li at 2.09–2.14 Å
O ×2; neighbours 3 Mn at 1.94–2.00 Å, 2 Li at 2.05–2.10 Å
O ×2; neighbours 3 Mn at 1.92–2.28 Å, 3 Li at 2.08–2.17 Å
Volume 279.7 Å³ per formula unit, formation energy -1603 kcal/mol

### KU2P3O12
Space group R-3c (No. 167), 108 atoms in the conventional cell
Cell: a = 9.144 Å, c = 24.877 Å
K ×6; neighbours 6 O at 2.84 Å
U ×12; neighbours 6 O at 2.22–2.26 Å
P ×18; neighbours 4 O at 1.53 Å
O ×36; neighbours 1 P at 1.53 Å, 1 U at 2.22 Å
O ×36; neighbours 1 P at 1.53 Å, 1 U at 2.26 Å, 1 K at 2.84 Å
Volume 300.2 Å³ per formula unit, formation energy -1250 kcal/mol

### CaCuGe
Space group P-6m2 (No. 187), 3 atoms in the conventional cell
Cell: a = 4.304 Å, c = 3.671 Å
Ca ×1; neighbours 6 Ge at 3.09 Å, 6 Cu at 3.09 Å, 8 Ca at 3.67–4.30 Å
Cu ×1; neighbours 3 Ge at 2.49 Å, 6 Ca at 3.09 Å
Ge ×1; neighbours 3 Cu at 2.49 Å, 6 Ca at 3.09 Å
Volume 58.9 Å³ per formula unit, formation energy -32 kcal/mol

### Na5Pr4Si4O16F
Space group I-4 (No. 82), 60 atoms in the conventional cell
Cell: a = 11.913 Å, c = 5.457 Å
Na ×8; neighbours 7 O at 2.44–3.00 Å
Na ×2; neighbours 8 O at 2.55–2.99 Å, 2 F at 2.73 Å
Pr ×8; neighbours 8 O at 2.34–3.34 Å, 1 F at 2.61 Å
Si ×8; neighbours 4 O at 1.62–1.64 Å
O ×8; neighbours 1 Si at 1.63 Å, 4 Na at 2.44–3.00 Å, 1 Pr at 2.50 Å
O ×8; neighbours 1 Si at 1.62 Å, 2 Pr at 2.40–2.45 Å, 2 Na at 2.55–2.95 Å
O ×8; neighbours 1 Si at 1.63 Å, 2 Pr at 2.34–2.43 Å, 2 Na at 2.60–2.99 Å
O ×8; neighbours 1 Si at 1.64 Å, 3 Pr at 2.41–3.34 Å, 1 Na at 2.47 Å
F ×2; neighbours 4 Pr at 2.61 Å, 2 Na at 2.73 Å
Volume 387.2 Å³ per formula unit, formation energy -2242 kcal/mol

### CsHgBr3
Space group C2/c (No. 15), 60 atoms in the conventional cell
Cell: a = 23.242 Å, b = 7.845 Å, c = 14.333 Å, β = 124.82 °
Cs ×4; neighbours 12 Br at 3.57–4.41 Å
Cs ×8; neighbours 11 Br at 3.72–4.59 Å
Hg ×4; neighbours 6 Br at 2.47–3.23 Å
Hg ×8; neighbours 6 Br at 2.50–3.36 Å
Br ×8; neighbours 2 Hg at 2.47–3.30 Å, 3 Cs at 3.57–4.17 Å
Br ×8; neighbours 2 Hg at 2.50–3.23 Å, 4 Cs at 3.85–4.59 Å
Br ×8; neighbours 2 Hg at 2.50–3.36 Å, 4 Cs at 3.80–4.41 Å
Br ×4; neighbours 2 Hg at 2.82 Å, 4 Cs at 3.87–3.92 Å
Br ×8; neighbours 2 Hg at 2.77–2.87 Å, 4 Cs at 3.72–4.21 Å
Volume 178.8 Å³ per formula unit, formation energy -138 kcal/mol

### CsCuO2
Space group Cmcm (No. 63), 16 atoms in the conventional cell
Cell: a = 5.145 Å, b = 12.232 Å, c = 5.429 Å
Cs ×4; neighbours 6 O at 2.93–3.10 Å
Cu ×4; neighbours 4 O at 1.83 Å
O ×8; neighbours 2 Cu at 1.83 Å, 3 Cs at 2.93–3.10 Å
Volume 85.4 Å³ per formula unit, formation energy -106 kcal/mol